Crystal structures (calculated, from a machine-learned potential, ±1.2 kcal/mol per atom)

### K3FeF6
Space group Fm-3m (No. 225), 40 atoms in the conventional cell
Cell: a = 8.729 Å
K ×8 at 0.7500 0.2500 0.7500; neighbours 12 F at 3.10 Å
K ×4 at 0.0000 0.0000 0.5000; neighbours 6 F at 2.44 Å
Fe ×4 at 0.5000 0.5000 0.0000; neighbours 6 F at 1.92 Å
F ×24 at 0.2199 0.0000 0.0000; neighbours 1 Fe at 1.92 Å, 5 K at 2.44–3.10 Å
Volume 166.3 Å³ per formula unit, formation energy -667 kcal/mol

### K6MgSb2S8
Space group Cm (No. 8), 34 atoms in the conventional cell
Cell: a = 12.335 Å, b = 9.727 Å, c = 8.484 Å, β = 96.40 °
K ×2 at 0.7642 0.0000 0.9118; neighbours 7 S at 3.01–3.40 Å
K ×2 at 0.2653 0.0000 0.4157; neighbours 5 S at 3.28–3.45 Å
K ×4 at 0.4902 0.7644 0.6432; neighbours 5 S at 3.05–3.43 Å
K ×4 at 0.5335 0.2809 0.1202; neighbours 6 S at 3.05–3.39 Å
Mg ×2 at 0.4174 0.0000 0.0907; neighbours 4 S at 2.28–2.49 Å
Sb ×2 at 0.7243 0.0000 0.4427; neighbours 4 S at 2.31–2.44 Å
Sb ×2 at 0.2162 0.0000 0.8662; neighbours 3 S at 2.39–2.47 Å
S ×2 at 0.5190 0.0000 0.8823; neighbours 1 Mg at 2.28 Å, 5 K at 3.01–3.39 Å
S ×2 at 0.5295 0.0000 0.3536; neighbours 1 Sb at 2.44 Å, 1 Mg at 2.49 Å, 5 K at 3.36–3.43 Å
S ×2 at 0.0217 0.0000 0.8614; neighbours 1 Sb at 2.39 Å, 5 K at 3.05–3.25 Å
S ×2 at 0.8634 0.0000 0.2811; neighbours 1 Sb at 2.31 Å, 3 K at 3.23–3.38 Å
S ×4 at 0.2744 0.1773 0.0654; neighbours 1 Mg at 2.46 Å, 1 Sb at 2.47 Å, 4 K at 3.08–3.45 Å
S ×4 at 0.7372 0.7970 0.5890; neighbours 1 Sb at 2.33 Å, 4 K at 3.15–3.36 Å
Volume 505.8 Å³ per formula unit, formation energy -413 kcal/mol

### Li7Ni10O20
Space group C2 (No. 5), 74 atoms in the conventional cell
Cell: a = 9.593 Å, b = 14.043 Å, c = 4.949 Å, β = 99.53 °
Li ×2 at 0.0000 0.9519 0.0000; neighbours 6 O at 2.05–2.18 Å
Li ×2 at 0.0000 0.7560 0.0000; neighbours 6 O at 2.07–2.18 Å
Li ×2 at 0.0000 0.5451 0.0000; neighbours 6 O at 1.97–2.17 Å
Li ×2 at 0.5000 0.8495 0.0000; neighbours 6 O at 2.12–2.14 Å
Li ×2 at 0.0000 0.6514 0.5000; neighbours 6 O at 1.97–2.18 Å
Li ×2 at 0.5000 0.7472 0.5000; neighbours 6 O at 2.05–2.17 Å
Li ×2 at 0.5000 0.5499 0.5000; neighbours 6 O at 2.03–2.13 Å
Ni ×4 at 0.2518 0.0503 0.2494; neighbours 6 O at 1.87–2.06 Å
Ni ×4 at 0.2497 0.8505 0.2595; neighbours 6 O at 1.86–2.05 Å
Ni ×4 at 0.2512 0.6490 0.2499; neighbours 6 O at 1.84–1.91 Å
Ni ×4 at 0.2497 0.4510 0.2489; neighbours 6 O at 1.85–1.92 Å
Ni ×4 at 0.7529 0.7499 0.2483; neighbours 6 O at 1.86–2.05 Å
O ×4 at 0.3558 0.3559 0.1023; neighbours 3 Ni at 1.89–1.99 Å, 2 Li at 2.05–2.09 Å
O ×4 at 0.8538 0.6500 0.1128; neighbours 3 Ni at 1.89–1.91 Å, 3 Li at 2.17 Å
O ×4 at 0.3613 0.5471 0.1421; neighbours 3 Ni at 1.85–2.06 Å, 2 Li at 2.03–2.09 Å
O ×4 at 0.3588 0.9552 0.0959; neighbours 3 Ni at 1.85–2.05 Å, 2 Li at 1.97–2.12 Å
O ×4 at 0.3567 0.7525 0.1443; neighbours 3 Ni at 1.86–2.05 Å, 2 Li at 2.05–2.14 Å
O ×4 at 0.8654 0.7386 0.6318; neighbours 3 Ni at 1.84–2.04 Å, 2 Li at 1.97–2.07 Å
O ×4 at 0.3507 0.4529 0.6170; neighbours 3 Ni at 1.87–1.92 Å, 2 Li at 2.13–2.18 Å
O ×4 at 0.3594 0.0514 0.6440; neighbours 3 Ni at 1.86–2.05 Å, 2 Li at 2.04–2.15 Å
O ×4 at 0.3543 0.6475 0.5990; neighbours 3 Ni at 1.84–1.99 Å, 2 Li at 2.07–2.09 Å
O ×4 at 0.3523 0.8474 0.6297; neighbours 3 Ni at 1.86–1.93 Å, 2 Li at 2.12–2.17 Å
Volume 328.8 Å³ per formula unit, formation energy -1182 kcal/mol

### Na2SiGe2P2O12
Space group Cc (No. 9), 228 atoms in the conventional cell
Cell: a = 14.493 Å, b = 8.384 Å, c = 21.264 Å, β = 90.13 °
Na ×4 at 0.1850 0.8227 0.2432; neighbours 8 O at 2.31–2.61 Å
Na ×4 at 0.3483 0.3040 0.5942; neighbours 8 O at 2.23–2.77 Å
Na ×4 at 0.6513 0.3259 0.9212; neighbours 8 O at 2.23–2.62 Å
Na ×4 at 0.5016 0.4811 0.5007; neighbours 6 O at 2.36–2.45 Å
Na ×4 at 0.6694 0.9957 0.8331; neighbours 6 O at 2.31–2.49 Å
Na ×4 at 0.3410 0.0491 0.1673; neighbours 8 O at 2.34–3.02 Å
Si ×4 at 0.3590 0.6452 0.2497; neighbours 4 O at 1.59–1.64 Å
Si ×4 at 0.6633 0.7076 0.5822; neighbours 4 O at 1.60–1.63 Å
Si ×4 at 0.1903 0.1537 0.9136; neighbours 4 O at 1.60–1.63 Å
Ge ×4 at 0.4997 0.4987 0.3553; neighbours 6 O at 1.76–1.95 Å
Ge ×4 at 0.4996 0.5030 0.6463; neighbours 6 O at 1.78–1.98 Å
Ge ×4 at 0.6711 0.9998 0.6872; neighbours 6 O at 1.82–1.96 Å
Ge ×4 at 0.6630 0.0032 0.9780; neighbours 6 O at 1.79–1.97 Å
Ge ×4 at 0.3303 0.0011 0.0207; neighbours 6 O at 1.78–1.96 Å
Ge ×4 at 0.3333 0.9888 0.3121; neighbours 6 O at 1.81–1.96 Å
P ×4 at 0.6417 0.6520 0.2529; neighbours 4 O at 1.52–1.54 Å
P ×4 at 0.4975 0.2163 0.2497; neighbours 4 O at 1.51–1.53 Å
P ×4 at 0.8085 0.1406 0.5827; neighbours 4 O at 1.51–1.53 Å
P ×4 at 0.5244 0.1353 0.5827; neighbours 4 O at 1.51–1.54 Å
P ×4 at 0.4751 0.1467 0.9167; neighbours 4 O at 1.51–1.54 Å
P ×4 at 0.3363 0.7197 0.9190; neighbours 4 O at 1.51–1.54 Å
O ×4 at 0.5910 0.6301 0.3154; neighbours 1 P at 1.53 Å, 1 Ge at 1.92 Å, 1 Na at 2.44 Å
O ×4 at 0.5279 0.3287 0.3025; neighbours 1 P at 1.53 Å, 1 Ge at 1.86 Å, 1 Na at 2.61 Å
O ×4 at 0.9059 0.0709 0.3108; neighbours 1 Si at 1.59 Å, 1 Ge at 1.76 Å
O ×4 at 0.4162 0.3854 0.6861; neighbours 1 Si at 1.61 Å, 1 Ge at 1.78 Å, 1 Na at 2.29 Å
O ×4 at 0.4749 0.6927 0.6892; neighbours 1 P at 1.53 Å, 1 Ge at 1.87 Å, 1 Na at 2.94 Å
O ×4 at 0.0979 0.9463 0.6997; neighbours 1 P at 1.54 Å, 1 Ge at 1.88 Å, 1 Na at 2.49 Å
O ×4 at 0.7553 0.1280 0.6447; neighbours 1 P at 1.53 Å, 1 Ge at 1.86 Å, 1 Na at 3.02 Å
O ×4 at 0.6909 0.8189 0.6420; neighbours 1 Si at 1.63 Å, 1 Ge at 1.82 Å, 2 Na at 2.46–2.50 Å
O ×4 at 0.5718 0.0589 0.6385; neighbours 1 P at 1.51 Å, 1 Ge at 1.84 Å
O ×4 at 0.5761 0.8874 0.0211; neighbours 1 P at 1.52 Å, 1 Ge at 1.84 Å
O ×4 at 0.6458 0.1917 0.0185; neighbours 1 Si at 1.62 Å, 1 Ge at 1.82 Å, 1 Na at 2.36 Å
O ×4 at 0.7611 0.9504 0.0299; neighbours 1 P at 1.52 Å, 1 Ge at 1.85 Å, 1 Na at 2.77 Å
O ×4 at 0.4213 0.1036 0.9750; neighbours 1 P at 1.51 Å, 1 Ge at 1.85 Å
O ×4 at 0.3538 0.8006 0.9829; neighbours 1 P at 1.54 Å, 1 Ge at 1.89 Å, 1 Na at 2.53 Å
O ×4 at 0.2377 0.0505 0.9689; neighbours 1 Si at 1.61 Å, 1 Ge at 1.78 Å, 1 Na at 2.48 Å
O ×4 at 0.2441 0.8687 0.3475; neighbours 1 Si at 1.62 Å, 1 Ge at 1.81 Å, 1 Na at 2.41 Å
O ×4 at 0.3136 0.1586 0.3679; neighbours 1 P at 1.53 Å, 1 Ge at 1.88 Å, 1 Na at 2.62 Å
O ×4 at 0.4331 0.9150 0.3561; neighbours 1 P at 1.52 Å, 1 Ge at 1.83 Å
O ×4 at 0.0895 0.9316 0.4096; neighbours 1 Si at 1.63 Å, 1 Ge at 1.83 Å, 2 Na at 2.23–2.36 Å
O ×4 at 0.4217 0.3787 0.4072; neighbours 1 P at 1.51 Å, 1 Ge at 1.88 Å, 1 Na at 2.45 Å
O ×4 at 0.4851 0.6704 0.4162; neighbours 1 P at 1.54 Å, 1 Ge at 1.95 Å, 2 Na at 2.41 Å
O ×4 at 0.9027 0.0579 0.5868; neighbours 1 P at 1.53 Å, 1 Ge at 1.94 Å, 2 Na at 2.28–2.42 Å
O ×4 at 0.5739 0.5987 0.5916; neighbours 1 Si at 1.60 Å, 1 Ge at 1.78 Å, 1 Na at 2.41 Å
O ×4 at 0.5139 0.3162 0.5902; neighbours 1 P at 1.53 Å, 1 Ge at 1.98 Å, 2 Na at 2.36–2.40 Å
O ×4 at 0.7559 0.9330 0.7455; neighbours 1 Si at 1.63 Å, 1 Ge at 1.83 Å, 2 Na at 2.31–2.38 Å
O ×4 at 0.5827 0.8891 0.7412; neighbours 1 P at 1.53 Å, 1 Ge at 1.96 Å, 2 Na at 2.31–2.49 Å
O ×4 at 0.6436 0.1696 0.7416; neighbours 1 P at 1.52 Å, 1 Ge at 1.88 Å, 1 Na at 2.46 Å
O ×4 at 0.5733 0.0758 0.9180; neighbours 1 P at 1.54 Å, 1 Ge at 1.92 Å, 2 Na at 2.38 Å
O ×4 at 0.7493 0.1162 0.9220; neighbours 1 P at 1.53 Å, 1 Ge at 1.97 Å, 2 Na at 2.26–2.43 Å
O ×4 at 0.6835 0.8415 0.9248; neighbours 1 Si at 1.60 Å, 1 Ge at 1.79 Å, 1 Na at 2.35 Å
O ×4 at 0.4274 0.9397 0.0801; neighbours 1 P at 1.54 Å, 1 Ge at 1.96 Å, 2 Na at 2.36–2.42 Å
O ×4 at 0.2552 0.9032 0.0778; neighbours 1 Si at 1.63 Å, 1 Ge at 1.83 Å, 2 Na at 2.23–2.58 Å
O ×4 at 0.3200 0.1826 0.0716; neighbours 1 P at 1.51 Å, 1 Ge at 1.87 Å, 1 Na at 2.34 Å
O ×4 at 0.2399 0.0841 0.2567; neighbours 1 P at 1.53 Å, 1 Ge at 1.96 Å, 2 Na at 2.35–2.42 Å
O ×4 at 0.4115 0.1212 0.2642; neighbours 1 P at 1.51 Å, 1 Ge at 1.89 Å, 1 Na at 2.38 Å
O ×4 at 0.3462 0.8393 0.2500; neighbours 1 Si at 1.64 Å, 1 Ge at 1.83 Å, 2 Na at 2.34–2.49 Å
Volume 215.3 Å³ per formula unit, formation energy -1062 kcal/mol

### C31P2N3O5
Space group P1 (No. 1), 82 atoms in the conventional cell
Cell: a = 9.069 Å, b = 10.022 Å, c = 11.078 Å, α = 87.58 °, β = 82.12 °, γ = 89.59 °
P: neighbours 2 O at 1.57–1.61 Å, 2 N at 1.57–1.61 Å
C: neighbours 0 to 2 N at 1.31–1.34 Å, 0 to 1 O at 1.33–1.40 Å, 0 to 3 C at 1.26–1.56 Å
N: neighbours 1 to 2 P at 1.57–1.61 Å, 0 to 1 C at 1.31–1.34 Å
O: neighbours 1 to 2 C at 1.33–1.40 Å, 0 to 1 P at 1.57–1.61 Å
Volume 498.2 Å³ per formula unit, formation energy 531 kcal/mol

### Sr10P6BrO24F
Space group P2_1/m (No. 11), 84 atoms in the conventional cell
Cell: a = 9.794 Å, b = 7.218 Å, c = 16.957 Å, β = 90.00 °
Sr ×2 at 0.7580 0.2500 0.0056; neighbours 6 O at 2.39–2.81 Å, 2 Br at 3.11 Å
Sr ×2 at 0.8877 0.2500 0.3758; neighbours 1 F at 2.39 Å, 6 O at 2.45–2.82 Å
Sr ×4 at 0.0015 0.4994 0.1679; neighbours 9 O at 2.55–2.96 Å
Sr ×2 at 0.1328 0.7500 0.3822; neighbours 1 F at 2.39 Å, 6 O at 2.46–2.78 Å
Sr ×2 at 0.2480 0.2500 0.5065; neighbours 1 F at 2.41 Å, 6 O at 2.50–2.79 Å
Sr ×2 at 0.3626 0.2500 0.1298; neighbours 6 O at 2.43–2.83 Å, 2 Br at 3.15 Å
Sr ×2 at 0.3768 0.2500 0.8649; neighbours 6 O at 2.43–2.78 Å, 2 Br at 3.16 Å
Sr ×4 at 0.5015 0.9997 0.3348; neighbours 9 O at 2.54–2.96 Å
P ×2 at 0.8891 0.7500 0.0195; neighbours 4 O at 1.54 Å
P ×2 at 0.8338 0.7500 0.3026; neighbours 4 O at 1.53 Å
P ×2 at 0.2153 0.2500 0.3183; neighbours 4 O at 1.53 Å
P ×2 at 0.2771 0.7500 0.1881; neighbours 4 O at 1.54 Å
P ×2 at 0.3846 0.7500 0.5152; neighbours 4 O at 1.54 Å
P ×2 at 0.3308 0.7500 0.7934; neighbours 4 O at 1.54 Å
Br ×2 at 0.5000 0.5000 0.0000; neighbours 6 Sr at 3.11–3.16 Å
O ×4 at 0.8123 0.9231 0.0479; neighbours 1 P at 1.54 Å, 3 Sr at 2.52–2.81 Å
O ×2 at 0.8120 0.2500 0.1686; neighbours 1 P at 1.54 Å, 3 Sr at 2.59–2.81 Å
O ×2 at 0.8336 0.7500 0.2115; neighbours 1 P at 1.54 Å, 3 Sr at 2.43–2.55 Å
O ×4 at 0.9113 0.9222 0.3311; neighbours 1 P at 1.53 Å, 3 Sr at 2.50–2.96 Å
O ×2 at 0.0284 0.7500 0.0620; neighbours 1 P at 1.54 Å, 3 Sr at 2.39–2.56 Å
O ×2 at 0.0925 0.2500 0.0708; neighbours 1 P at 1.54 Å, 3 Sr at 2.60–2.83 Å
O ×2 at 0.0946 0.2500 0.2599; neighbours 1 P at 1.54 Å, 3 Sr at 2.55–2.82 Å
O ×2 at 0.1452 0.7500 0.2376; neighbours 1 P at 1.54 Å, 3 Sr at 2.46–2.58 Å
O ×4 at 0.2119 0.4219 0.3715; neighbours 1 P at 1.53 Å, 3 Sr at 2.50–2.96 Å
O ×4 at 0.2729 0.9234 0.1353; neighbours 1 P at 1.54 Å, 3 Sr at 2.52–2.77 Å
O ×4 at 0.3032 0.5780 0.5407; neighbours 1 P at 1.54 Å, 3 Sr at 2.50–2.90 Å
O ×2 at 0.3142 0.2500 0.6663; neighbours 1 P at 1.54 Å, 3 Sr at 2.55–2.79 Å
O ×2 at 0.3518 0.2500 0.2728; neighbours 1 P at 1.54 Å, 3 Sr at 2.43–2.55 Å
O ×2 at 0.3225 0.7500 0.7027; neighbours 1 P at 1.54 Å, 3 Sr at 2.45–2.58 Å
O ×2 at 0.4055 0.7500 0.2406; neighbours 1 P at 1.54 Å, 3 Sr at 2.59–2.78 Å
O ×4 at 0.4129 0.5772 0.8175; neighbours 1 P at 1.54 Å, 3 Sr at 2.52–2.77 Å
O ×2 at 0.4069 0.7500 0.4253; neighbours 1 P at 1.54 Å, 3 Sr at 2.54–2.78 Å
O ×2 at 0.5226 0.7500 0.5589; neighbours 1 P at 1.54 Å, 3 Sr at 2.51–2.56 Å
F ×2 at 0.0026 0.2500 0.5002; neighbours 3 Sr at 2.39–2.41 Å
Volume 599.4 Å³ per formula unit, formation energy -3214 kcal/mol

### Na14Zn8Si3S9O48
Space group P1 (No. 1), 246 atoms in the conventional cell
Cell: a = 8.891 Å, b = 15.474 Å, c = 21.450 Å, α = 90.22 °, β = 90.22 °, γ = 90.26 °
Na: neighbours 6 to 9 O at 2.23–3.03 Å
Zn: neighbours 4 to 6 O at 1.85–2.35 Å
Si: neighbours 4 O at 1.61–1.65 Å
S: neighbours 4 O at 1.45–1.50 Å
O: neighbours 0 to 1 S at 1.45–1.50 Å, 0 to 4 Na at 2.23–3.03 Å, 0 to 1 Si at 1.61–1.65 Å, 0 to 1 Zn at 1.85–2.35 Å
Volume 983.6 Å³ per formula unit, formation energy -3846 kcal/mol

### CuN
Space group Fm-3m (No. 225), 8 atoms in the conventional cell
Cell: a = 4.144 Å
Cu ×4 at 0.5000 0.0000 0.5000; neighbours 6 N at 2.07 Å
N ×4 at 0.5000 0.5000 0.5000; neighbours 6 Cu at 2.07 Å
Volume 17.8 Å³ per formula unit, formation energy 51 kcal/mol

Reaction energies between solids at 0 K

KF + HoF3 ⟶ KHoF4
Formation energies (eV): KF -5.89; HoF3 -17.65; KHoF4 -23.85.
ΔE = 1×(-23.85) − 1×(-5.89) − 1×(-17.65) = -0.31 ± 0.04 eV

2 TiO2 + CdO ⟶ CdTi2O5
Formation energies (eV): TiO2 -9.833; CdO -2.662; CdTi2O5 -22.159.
ΔE = 1×(-22.159) − 2×(-9.833) − 1×(-2.662) ≈ 0.17 ± 0.13 eV

CeO2 + 2 I2O5 ⟶ CeI4O12
Formation energies (eV): CeO2 -11.436; I2O5 -1.745; CeI4O12 -15.649.
ΔE = 1×(-15.649) − 1×(-11.436) − 2×(-1.745) ≈ -0.72 ± 0.3 eV

2 CoO + Rb2O ⟶ Rb2Co2O3
Formation energies (eV): CoO -2.41; Rb2O -3.36; Rb2Co2O3 -9.14.
ΔE = 1×(-9.14) − 2×(-2.41) − 1×(-3.36) = -0.96 ± 0.12 eV

CuO + 4 MgO ⟶ Mg4CuO5
Formation energies (eV): CuO -1.609; MgO -6.257; Mg4CuO5 -26.370.
ΔE = 1×(-26.370) − 1×(-1.609) − 4×(-6.257) ≈ 0.27 ± 0.17 eV

3 Cs2O + Tl2O3 ⟶ 2 Cs3TlO3
Formation energies (eV): Cs2O -3.516; Tl2O3 -4.239; Cs3TlO3 -9.127.
ΔE = 2×(-9.127) − 3×(-3.516) − 1×(-4.239) ≈ -3.47 ± 0.2 eV